Relaxed crystal structure (calculated, from a machine-learned potential, ±3 kJ/mol per atom)

### Pb2GaNbO6
Space group Fm-3m (No. 225), 40 atoms in the conventional cell
Cell: a = 7.895 Å
Nb ×4 at 0.5000 0.5000 0.0000
Ga ×4 at 0.0000 0.0000 0.5000
Pb ×8 at 0.7500 0.7500 0.2500
O ×24 at 0.7502 0.0000 0.5000
Volume 123.0 Å³ per formula unit, formation energy -1950 kJ/mol
Same arrangement of atoms: K2LiCeF6, Ba2ZnUO6, Cs2AgTaCl6, Rb2AgPrBr6

* * *

Relaxed crystal structures (±0.05 eV/atom)

Mn2IrRh
Space group Fm-3m (No. 225), 16 atoms in the conventional cell
Cell: a = 6.045 Å
Mn ×8 at 0.7500 0.2500 0.7500; neighbours 4 Ir at 2.62 Å, 4 Rh at 2.62 Å, 6 Mn at 3.02 Å
Ir ×4 at 0.0000 0.0000 0.5000; neighbours 8 Mn at 2.62 Å, 6 Rh at 3.02 Å
Rh ×4 at 0.0000 0.0000 0.0000; neighbours 8 Mn at 2.62 Å, 6 Ir at 3.02 Å
Volume 55.2 Å³ per formula unit, formation energy -0.311 eV/atom
Same arrangement of atoms: YScPt2, Sc2CoNi, TiPd2Zn, TiNbTc2

Li2Rh3B2
Space group Pbam (No. 55), 14 atoms in the conventional cell
Cell: a = 5.739 Å, b = 9.395 Å, c = 2.822 Å
Li ×4 at 0.8395 0.0733 0.0000; neighbours 3 Li at 2.30–2.82 Å, 2 B at 2.48 Å, 8 Rh at 2.50–3.10 Å
B ×4 at 0.5652 0.8309 0.0000; neighbours 6 Rh at 2.16–2.19 Å, 2 Li at 2.48 Å
Rh ×4 at 0.8363 0.7795 0.5000; neighbours 4 B at 2.16–2.19 Å, 6 Li at 2.60–3.10 Å, 6 Rh at 2.79–2.92 Å
Rh ×2 at 0.0000 0.5000 0.5000; neighbours 4 B at 2.16 Å, 4 Li at 2.50 Å, 6 Rh at 2.79–2.83 Å
Volume 76.1 Å³ per formula unit, formation energy -0.444 eV/atom

Ca2SnWO6
Space group Pc (No. 7), 20 atoms in the conventional cell
Cell: a = 5.538 Å, b = 6.110 Å, c = 9.814 Å, β = 122.84 °
Ca ×2 at 0.8018 0.7302 0.7903; neighbours 6 O at 2.25–2.52 Å
Ca ×2 at 0.2934 0.2054 0.7884; neighbours 6 O at 2.32–2.61 Å
Sn ×2 at 0.5493 0.7216 0.0473; neighbours 3 O at 2.06–2.15 Å
W ×2 at 0.0062 0.7129 0.5010; neighbours 6 O at 1.82–2.15 Å
O ×2 at 0.9253 0.4046 0.5611; neighbours 1 W at 2.09 Å, 1 Sn at 2.15 Å, 2 Ca at 2.38–2.50 Å
O ×2 at 0.0074 0.0646 0.8752; neighbours 1 W at 1.84 Å, 2 Ca at 2.27–2.33 Å
O ×2 at 0.2226 0.5276 0.4372; neighbours 1 W at 1.98 Å, 1 Sn at 2.15 Å, 2 Ca at 2.36–2.52 Å
O ×2 at 0.7372 0.1902 0.0388; neighbours 1 W at 1.82 Å, 2 Ca at 2.34 Å
O ×2 at 0.6427 0.3861 0.7702; neighbours 1 Sn at 2.06 Å, 1 W at 2.15 Å, 2 Ca at 2.25–2.32 Å
O ×2 at 0.3144 0.8137 0.6903; neighbours 1 W at 1.82 Å, 2 Ca at 2.37–2.61 Å
Volume 139.5 Å³ per formula unit, formation energy -2.581 eV/atom